# Crystal structures (calculated, ±0.9 kcal/mol per atom)

MgWTe3O12
Space group P1 (No. 1), 17 atoms in the conventional cell
Cell: a = 4.763 Å, b = 5.189 Å, c = 8.879 Å, α = 96.08 °, β = 92.75 °, γ = 90.00 °
Mg ×1; neighbours 6 O at 1.99–2.34 Å
Te ×1; neighbours 6 O at 1.87–1.95 Å
Te ×1; neighbours 4 O at 1.88–2.13 Å
Te ×1; neighbours 6 O at 1.84–2.01 Å
W ×1; neighbours 6 O at 1.72–2.26 Å
O ×1; neighbours 1 Te at 1.87 Å, 1 Mg at 2.14 Å, 1 W at 2.26 Å
O ×1; neighbours 2 Te at 1.92–1.95 Å
O ×1; neighbours 1 Te at 1.88 Å, 1 W at 1.97 Å
O ×1; neighbours 2 Te at 1.95–2.01 Å, 1 Mg at 2.25 Å
O ×1; neighbours 1 Mg at 2.00 Å, 1 W at 2.00 Å, 1 Te at 2.13 Å
O ×1; neighbours 2 Te at 1.89–1.96 Å
O ×1; neighbours 2 Te at 1.84–2.04 Å
O ×1; neighbours 1 W at 1.81 Å, 1 Mg at 1.99 Å
O ×1; neighbours 2 Te at 1.94–2.00 Å, 1 Mg at 2.34 Å
O ×1; neighbours 1 W at 1.72 Å
O ×1; neighbours 2 Te at 1.95 Å
O ×1; neighbours 1 Te at 1.91 Å, 1 W at 1.98 Å, 1 Mg at 2.27 Å
Volume 218.0 Å³ per formula unit, formation energy -591 kcal/mol

MgWTe3O12
Space group P1 (No. 1), 17 atoms in the conventional cell
Cell: a = 5.147 Å, b = 5.381 Å, c = 7.615 Å, α = 93.85 °, β = 90.42 °, γ = 90.65 °
Mg ×1; neighbours 6 O at 1.96–2.31 Å
Te ×1; neighbours 6 O at 1.87–2.22 Å
Te ×1; neighbours 6 O at 1.85–2.03 Å
Te ×1; neighbours 6 O at 1.98–2.38 Å
W ×1; neighbours 6 O at 1.75–2.09 Å
O ×1; neighbours 2 Te at 1.87–2.13 Å
O ×1; neighbours 1 Te at 1.93 Å, 1 W at 2.08 Å, 1 Mg at 2.19 Å
O ×1; neighbours 1 W at 1.81 Å, 1 Te at 2.03 Å
O ×1; neighbours 2 Te at 1.90–1.98 Å
O ×1; neighbours 1 W at 1.96 Å, 1 Te at 1.98 Å, 1 Mg at 2.09 Å
O ×1; neighbours 2 Te at 1.85–2.38 Å, 1 Mg at 1.98 Å
O ×1; neighbours 2 Te at 1.85–1.99 Å
O ×1; neighbours 1 Te at 1.92 Å, 1 W at 1.94 Å, 1 Mg at 2.31 Å
O ×1; neighbours 2 Te at 1.89–2.26 Å, 1 Mg at 1.96 Å
O ×1; neighbours 1 Te at 1.90 Å, 1 W at 2.09 Å, 1 Mg at 2.10 Å
O ×1; neighbours 1 W at 1.75 Å, 1 Te at 2.22 Å
O ×1; neighbours 2 Te at 1.87–2.05 Å
Volume 210.4 Å³ per formula unit, formation energy -565 kcal/mol

MgWTe3O12
Space group P2 (No. 3), 17 atoms in the conventional cell
Cell: a = 5.160 Å, b = 8.505 Å, c = 5.215 Å, β = 94.73 °
Mg ×1; neighbours 6 O at 2.01–2.33 Å
Te ×1; neighbours 6 O at 1.90–1.93 Å
Te ×1; neighbours 6 O at 1.87–1.95 Å
Te ×1; neighbours 6 O at 2.00–2.37 Å
W ×1; neighbours 6 O at 1.85–2.00 Å
O ×2; neighbours 1 W at 1.85 Å, 1 Te at 1.93 Å
O ×2; neighbours 2 Te at 1.93–2.12 Å, 1 Mg at 2.03 Å
O ×2; neighbours 1 Te at 1.95 Å, 1 W at 2.00 Å, 1 Mg at 2.33 Å
O ×2; neighbours 2 Te at 1.90–2.00 Å
O ×2; neighbours 1 W at 1.93 Å, 1 Te at 1.94 Å
O ×2; neighbours 2 Te at 1.87–2.37 Å, 1 Mg at 2.01 Å
Volume 228.1 Å³ per formula unit, formation energy -583 kcal/mol

MgWTeO6
Space group R3 (No. 146), 27 atoms in the conventional cell
Cell: a = 5.170 Å, c = 16.278 Å
Mg ×3; neighbours 6 O at 2.03–2.07 Å
Te ×3; neighbours 3 O at 1.90 Å
W ×3; neighbours 6 O at 1.76–2.19 Å
O ×9; neighbours 1 W at 1.76 Å, 1 Mg at 2.03 Å
O ×9; neighbours 1 Te at 1.90 Å, 1 Mg at 2.07 Å, 1 W at 2.19 Å
Volume 125.6 Å³ per formula unit, formation energy -422 kcal/mol

MgW2Te2O12
Space group P1 (No. 1), 17 atoms in the conventional cell
Cell: a = 5.010 Å, b = 5.564 Å, c = 7.605 Å, α = 92.30 °, β = 92.13 °, γ = 90.65 °
Mg ×1; neighbours 6 O at 1.98–2.17 Å
Te ×1; neighbours 6 O at 1.86–1.97 Å
Te ×1; neighbours 5 O at 1.88–2.44 Å
W ×1; neighbours 6 O at 1.75–2.38 Å
W ×1; neighbours 6 O at 1.71–2.09 Å
O ×1; neighbours 1 Te at 1.90 Å, 1 W at 1.92 Å
O ×1; neighbours 1 Te at 1.90 Å, 1 W at 1.98 Å
O ×1; neighbours 1 W at 1.78 Å, 1 Mg at 2.12 Å, 1 Te at 2.44 Å
O ×1; neighbours 1 W at 1.91 Å, 1 Te at 1.94 Å
O ×1; neighbours 1 Te at 1.88 Å, 1 Mg at 1.98 Å, 1 W at 2.09 Å
O ×1; neighbours 1 Te at 1.91 Å, 1 Mg at 2.01 Å, 1 W at 2.09 Å
O ×1; neighbours 1 W at 1.75 Å, 1 Mg at 2.17 Å, 1 Te at 2.44 Å
O ×1; neighbours 1 W at 1.89 Å, 1 Te at 1.96 Å
O ×1; neighbours 1 W at 1.71 Å
O ×1; neighbours 1 W at 1.85 Å, 1 Te at 1.97 Å
O ×1; neighbours 1 Te at 1.86 Å, 1 Mg at 1.99 Å, 1 W at 2.38 Å
O ×1; neighbours 1 Te at 1.90 Å, 1 Mg at 2.07 Å, 1 W at 2.09 Å
Volume 211.7 Å³ per formula unit, formation energy -695 kcal/mol

MgWTe3O12
Space group P1 (No. 1), 17 atoms in the conventional cell
Cell: a = 5.071 Å, b = 5.498 Å, c = 7.524 Å, α = 95.35 °, β = 90.03 °, γ = 90.17 °
Mg ×1; neighbours 6 O at 2.03–2.15 Å
Te ×1; neighbours 6 O at 1.85–2.06 Å
Te ×1; neighbours 6 O at 1.84–2.04 Å
Te ×1; neighbours 6 O at 1.97–2.33 Å
W ×1; neighbours 6 O at 1.80–2.13 Å
O ×1; neighbours 2 Te at 1.93–2.02 Å, 1 Mg at 2.03 Å
O ×1; neighbours 1 W at 1.80 Å, 1 Te at 2.06 Å
O ×1; neighbours 1 Te at 1.97 Å, 1 W at 2.01 Å, 1 Mg at 2.06 Å
O ×1; neighbours 2 Te at 1.85–2.33 Å, 1 Mg at 2.10 Å
O ×1; neighbours 1 W at 1.85 Å, 1 Te at 2.04 Å
O ×1; neighbours 2 Te at 1.86–1.97 Å
O ×1; neighbours 2 Te at 1.84–2.32 Å, 1 Mg at 2.06 Å
O ×1; neighbours 1 Te at 1.90 Å, 1 W at 1.95 Å
O ×1; neighbours 2 Te at 1.91–1.97 Å
O ×1; neighbours 1 W at 1.86 Å, 1 Te at 1.94 Å
O ×1; neighbours 1 Te at 1.95 Å, 1 Mg at 2.04 Å, 1 W at 2.13 Å
O ×1; neighbours 2 Te at 1.85–2.23 Å, 1 Mg at 2.15 Å
Volume 208.9 Å³ per formula unit, formation energy -574 kcal/mol

MgYTh9O20
Space group P1 (No. 1), 31 atoms in the conventional cell
Cell: a = 6.856 Å, b = 7.905 Å, c = 8.883 Å, α = 102.79 °, β = 97.86 °, γ = 106.76 °
Y ×1; neighbours 8 O at 2.21–2.75 Å
Th ×1; neighbours 8 O at 2.33–2.48 Å
Th ×1; neighbours 8 O at 2.38–2.48 Å
Th ×1; neighbours 8 O at 2.37–2.50 Å
Th ×1; neighbours 8 O at 2.42–2.48 Å
Th ×1; neighbours 8 O at 2.40–2.45 Å
Th ×1; neighbours 8 O at 2.37–2.48 Å
Th ×1; neighbours 8 O at 2.35–2.50 Å
Th ×1; neighbours 8 O at 2.35–2.44 Å
Th ×1; neighbours 8 O at 2.32–2.53 Å
Mg ×1; neighbours 4 O at 2.01–2.06 Å
O ×1; neighbours 4 Th at 2.33–2.49 Å
O ×1; neighbours 1 Mg at 2.01 Å, 3 Th at 2.40–2.48 Å, 1 Y at 2.75 Å
O ×1; neighbours 4 Th at 2.35–2.46 Å
O ×1; neighbours 1 Mg at 2.06 Å, 3 Th at 2.47–2.49 Å, 1 Y at 2.70 Å
O ×1; neighbours 4 Th at 2.40–2.42 Å
O ×1; neighbours 4 Th at 2.38–2.44 Å
O ×1; neighbours 4 Th at 2.38–2.48 Å
O ×1; neighbours 1 Mg at 2.03 Å, 3 Th at 2.39–2.53 Å, 1 Y at 2.59 Å
O ×1; neighbours 1 Mg at 2.04 Å, 3 Th at 2.45–2.50 Å, 1 Y at 2.72 Å
O ×1; neighbours 1 Y at 2.23 Å, 3 Th at 2.39–2.47 Å
O ×1; neighbours 4 Th at 2.39–2.44 Å
O ×1; neighbours 4 Th at 2.32–2.48 Å
O ×1; neighbours 1 Y at 2.21 Å, 3 Th at 2.40–2.44 Å
O ×1; neighbours 4 Th at 2.37–2.44 Å
O ×1; neighbours 4 Th at 2.39–2.42 Å
O ×1; neighbours 1 Y at 2.23 Å, 3 Th at 2.41–2.46 Å
O ×1; neighbours 4 Th at 2.37–2.48 Å
O ×1; neighbours 4 Th at 2.35–2.46 Å
O ×1; neighbours 1 Y at 2.21 Å, 3 Th at 2.38–2.41 Å
O ×1; neighbours 4 Th at 2.35–2.46 Å
Volume 439.1 Å³ per formula unit, formation energy -2844 kcal/mol

MgYTh9O20
Space group P1 (No. 1), 31 atoms in the conventional cell
Cell: a = 6.830 Å, b = 7.942 Å, c = 8.865 Å, α = 103.31 °, β = 97.17 °, γ = 106.73 °
Y ×1; neighbours 8 O at 2.37–2.55 Å
Th ×1; neighbours 8 O at 2.29–2.55 Å
Th ×1; neighbours 8 O at 2.39–2.48 Å
Th ×1; neighbours 8 O at 2.30–2.49 Å
Th ×1; neighbours 8 O at 2.39–2.49 Å
Th ×1; neighbours 8 O at 2.28–2.63 Å
Th ×1; neighbours 8 O at 2.36–2.51 Å
Th ×1; neighbours 8 O at 2.27–2.62 Å
Th ×1; neighbours 8 O at 2.36–2.48 Å
Th ×1; neighbours 8 O at 2.36–2.53 Å
Mg ×1; neighbours 5 O at 2.04–2.54 Å
O ×1; neighbours 4 Th at 2.32–2.48 Å
O ×1; neighbours 3 Th at 2.28–2.46 Å, 1 Y at 2.37 Å
O ×1; neighbours 4 Th at 2.36–2.49 Å
O ×1; neighbours 3 Th at 2.36–2.41 Å, 1 Y at 2.46 Å
O ×1; neighbours 1 Mg at 2.04 Å, 4 Th at 2.42–2.63 Å
O ×1; neighbours 4 Th at 2.41–2.44 Å
O ×1; neighbours 4 Th at 2.35–2.48 Å
O ×1; neighbours 3 Th at 2.27–2.43 Å, 1 Y at 2.38 Å
O ×1; neighbours 3 Th at 2.30–2.40 Å, 1 Y at 2.41 Å
O ×1; neighbours 3 Th at 2.29–2.48 Å, 1 Y at 2.38 Å
O ×1; neighbours 4 Th at 2.36–2.53 Å
O ×1; neighbours 4 Th at 2.30–2.49 Å
O ×1; neighbours 1 Mg at 2.21 Å, 3 Th at 2.40–2.46 Å, 1 Y at 2.55 Å
O ×1; neighbours 4 Th at 2.36–2.45 Å
O ×1; neighbours 4 Th at 2.39–2.51 Å, 1 Mg at 2.54 Å
O ×1; neighbours 3 Th at 2.39–2.46 Å, 1 Y at 2.40 Å
O ×1; neighbours 1 Mg at 2.16 Å, 4 Th at 2.48–2.55 Å
O ×1; neighbours 4 Th at 2.33–2.45 Å
O ×1; neighbours 3 Th at 2.30–2.46 Å, 1 Y at 2.41 Å
O ×1; neighbours 1 Mg at 2.13 Å, 4 Th at 2.41–2.54 Å
Volume 438.6 Å³ per formula unit, formation energy -2827 kcal/mol